# Crystal structures (computed, machine-learned potential, ±1.2 kcal/mol per atom)

W2Cl4O7
Space group P1 (No. 1), 52 atoms in the conventional cell
Cell: a = 10.120 Å, b = 10.729 Å, c = 11.089 Å, α = 90.14 °, β = 90.13 °, γ = 114.00 °
W ×1 at 0.3931 0.6143 0.6665; neighbours 3 O at 1.68–1.99 Å, 2 Cl at 2.27–2.30 Å
W ×1 at 0.8875 0.1099 0.1713; neighbours 3 O at 1.68–2.00 Å, 2 Cl at 2.26–2.28 Å
W ×1 at 0.0873 0.8891 0.1589; neighbours 4 O at 1.69–2.17 Å, 2 Cl at 2.30–2.47 Å
W ×1 at 0.6234 0.4196 0.6769; neighbours 4 O at 1.69–2.26 Å, 2 Cl at 2.27–2.40 Å
W ×1 at 0.1227 0.9189 0.8235; neighbours 4 O at 1.69–2.26 Å, 2 Cl at 2.27–2.40 Å
W ×1 at 0.5869 0.3885 0.3412; neighbours 4 O at 1.69–2.17 Å, 2 Cl at 2.30–2.47 Å
W ×1 at 0.3866 0.6094 0.3289; neighbours 3 O at 1.68–2.00 Å, 2 Cl at 2.26–2.28 Å
W ×1 at 0.8926 0.1140 0.8336; neighbours 3 O at 1.68–1.99 Å, 2 Cl at 2.27–2.30 Å
Cl ×1 at 0.1616 0.5933 0.6534; neighbours 1 W at 2.27 Å
Cl ×1 at 0.8590 0.3006 0.1103; neighbours 1 W at 2.28 Å
Cl ×1 at 0.0552 0.6643 0.1560; neighbours 1 W at 2.30 Å
Cl ×1 at 0.7912 0.3311 0.6028; neighbours 1 W at 2.40 Å
Cl ×1 at 0.2911 0.8311 0.8982; neighbours 1 W at 2.40 Å
Cl ×1 at 0.5566 0.1644 0.3439; neighbours 1 W at 2.30 Å
Cl ×1 at 0.3592 0.8006 0.3910; neighbours 1 W at 2.28 Å
Cl ×1 at 0.6615 0.0941 0.8463; neighbours 1 W at 2.27 Å
Cl ×1 at 0.3446 0.5268 0.8589; neighbours 1 W at 2.30 Å
Cl ×1 at 0.9422 0.1984 0.3593; neighbours 1 W at 2.26 Å
Cl ×1 at 0.0400 0.8631 0.3776; neighbours 1 W at 2.47 Å
Cl ×1 at 0.7575 0.4838 0.8481; neighbours 1 W at 2.27 Å
Cl ×1 at 0.2572 0.9830 0.6534; neighbours 1 W at 2.27 Å
Cl ×1 at 0.5389 0.3607 0.1221; neighbours 1 W at 2.47 Å
Cl ×1 at 0.4413 0.6980 0.1416; neighbours 1 W at 2.26 Å
Cl ×1 at 0.8429 0.0259 0.6409; neighbours 1 W at 2.30 Å
O ×1 at 0.4868 0.7832 0.6832; neighbours 1 W at 1.68 Å
O ×1 at 0.7226 0.9858 0.1942; neighbours 1 W at 1.68 Å
O ×1 at 0.2681 0.9680 0.1813; neighbours 1 W at 1.69 Å
O ×1 at 0.4891 0.2742 0.7261; neighbours 1 W at 1.69 Å
O ×1 at 0.9889 0.7732 0.7730; neighbours 1 W at 1.69 Å
O ×1 at 0.7675 0.4686 0.3190; neighbours 1 W at 1.69 Å
O ×1 at 0.2211 0.4862 0.3051; neighbours 1 W at 1.68 Å
O ×1 at 0.9870 0.2828 0.8175; neighbours 1 W at 1.68 Å
O ×1 at 0.2172 0.2950 0.6203; neighbours 1 O at 1.21 Å
O ×1 at 0.1872 0.3144 0.0803; neighbours 1 O at 1.21 Å
O ×1 at 0.8720 0.7658 0.2243; neighbours 1 W at 2.17 Å
O ×1 at 0.8345 0.5652 0.5965; neighbours 1 W at 2.26 Å
O ×1 at 0.3341 0.0652 0.9043; neighbours 1 W at 2.26 Å
O ×1 at 0.3717 0.2643 0.2746; neighbours 1 W at 2.17 Å
O ×1 at 0.6866 0.8123 0.4191; neighbours 1 O at 1.21 Å
O ×1 at 0.7264 0.7522 0.9771; neighbours 1 O at 1.21 Å
O ×1 at 0.5492 0.5471 0.6815; neighbours 2 W at 1.81–1.99 Å
O ×1 at 0.0203 0.0345 0.1800; neighbours 2 W at 1.83–1.95 Å
O ×1 at 0.0481 0.0460 0.8186; neighbours 2 W at 1.81–1.99 Å
O ×1 at 0.5180 0.5326 0.3198; neighbours 2 W at 1.83–1.95 Å
O ×1 at 0.3963 0.5803 0.5061; neighbours 2 W at 1.82–2.00 Å
O ×1 at 0.8965 0.0806 0.9939; neighbours 2 W at 1.82–2.00 Å
O ×1 at 0.0664 0.8961 0.9973; neighbours 2 W at 1.81–2.00 Å
O ×1 at 0.5669 0.3964 0.5027; neighbours 2 W at 1.81–2.00 Å
O ×1 at 0.7259 0.7496 0.4904; neighbours 1 O at 1.21 Å
O ×1 at 0.7182 0.7960 0.8785; neighbours 1 O at 1.21 Å
O ×1 at 0.2250 0.2511 0.0083; neighbours 1 O at 1.21 Å
O ×1 at 0.2282 0.2503 0.5226; neighbours 1 O at 1.21 Å
Volume 275.0 Å³ per formula unit, formation energy -307 kcal/mol

K3Ca
Space group Pm-3m (No. 221), 4 atoms in the conventional cell
Cell: a = 6.292 Å
K ×3 at 0.5000 0.0000 0.0000; neighbours 4 Ca at 4.45 Å, 8 K at 4.45 Å
Ca ×1 at 0.5000 0.5000 0.5000; neighbours 12 K at 4.45 Å
Volume 249.2 Å³ per formula unit, formation energy 12 kcal/mol
Same arrangement of atoms: RhPt3, Fe3Sn, Ni3Sb, LiAg3

Ru2C10S5Cl4O5
Space group P2_1/c (No. 14), 104 atoms in the conventional cell
Cell: a = 8.878 Å, b = 15.851 Å, c = 13.748 Å, β = 113.58 °
Ru ×4 at 0.8633 0.4892 0.2315; neighbours 3 S at 2.22–2.29 Å, 3 Cl at 2.40–2.42 Å
Ru ×4 at 0.7175 0.3665 0.3537; neighbours 2 S at 2.12–2.27 Å, 4 Cl at 2.32–2.42 Å
C ×4 at 0.0315 0.6547 0.3882; neighbours 1 C at 1.35 Å, 1 S at 1.75 Å
C ×4 at 0.0127 0.7305 0.4263; neighbours 2 C at 1.35–1.41 Å, 1 S at 1.83 Å
C ×4 at 0.1020 0.3775 0.1572; neighbours 1 C at 1.22 Å, 1 S at 1.71 Å
C ×4 at 0.0653 0.3063 0.1225; neighbours 2 C at 1.22–1.41 Å
C ×4 at 0.5682 0.5842 0.0289; neighbours 1 C at 1.23 Å, 1 S at 1.74 Å
C ×4 at 0.4204 0.5695 0.9939; neighbours 1 C at 1.23 Å, 1 S at 1.79 Å
C ×4 at 0.9602 0.2092 0.3775; neighbours 1 C at 1.22 Å, 1 S at 1.72 Å
C ×4 at 0.0007 0.1746 0.3127; neighbours 1 C at 1.22 Å, 1 S at 1.74 Å
C ×4 at 0.4090 0.4219 0.3978; neighbours 1 C at 1.22 Å, 1 S at 1.69 Å
C ×4 at 0.2679 0.4382 0.3380; neighbours 1 C at 1.22 Å, 1 S at 1.76 Å
S ×4 at 0.8941 0.6319 0.2585; neighbours 1 O at 1.46 Å, 2 C at 1.74 Å, 1 Ru at 2.29 Å
S ×4 at 0.1072 0.4711 0.2200; neighbours 1 O at 1.44 Å, 2 C at 1.71–1.76 Å, 1 Ru at 2.25 Å
S ×4 at 0.7292 0.5122 0.0591; neighbours 1 O at 1.44 Å, 2 C at 1.74–1.79 Å, 1 Ru at 2.22 Å
S ×4 at 0.8386 0.2462 0.4390; neighbours 1 O at 1.45 Å, 2 C at 1.72–1.83 Å, 1 Ru at 2.27 Å
S ×4 at 0.5992 0.3803 0.4598; neighbours 1 O at 1.45 Å, 1 C at 1.69 Å, 1 Ru at 2.12 Å
Cl ×4 at 0.6110 0.4966 0.2596; neighbours 2 Ru at 2.42 Å
Cl ×4 at 0.9760 0.4388 0.4115; neighbours 2 Ru at 2.40 Å
Cl ×4 at 0.7884 0.3425 0.2055; neighbours 2 Ru at 2.39 Å
Cl ×4 at 0.4857 0.2920 0.2460; neighbours 1 Ru at 2.32 Å
O ×4 at 0.7352 0.6744 0.2177; neighbours 1 S at 1.46 Å
O ×4 at 0.1803 0.5391 0.1849; neighbours 1 S at 1.44 Å
O ×4 at 0.8206 0.5265 0.9948; neighbours 1 S at 1.44 Å
O ×4 at 0.7347 0.1777 0.4453; neighbours 1 S at 1.45 Å
O ×4 at 0.6039 0.3364 0.5532; neighbours 1 S at 1.45 Å
Volume 443.3 Å³ per formula unit, formation energy 223 kcal/mol

ZnNdB5O10
Space group P2_1/c (No. 14), 68 atoms in the conventional cell
Cell: a = 8.641 Å, b = 7.583 Å, c = 12.435 Å, β = 130.91 °
Nd ×4 at 0.0531 0.1832 0.2358; neighbours 10 O at 2.31–2.88 Å
Zn ×4 at 0.5159 0.4114 0.1239; neighbours 5 O at 2.03–2.23 Å
B ×4 at 0.3487 0.5792 0.2633; neighbours 4 O at 1.46–1.49 Å
B ×4 at 0.4839 0.1870 0.9143; neighbours 3 O at 1.36 Å
B ×4 at 0.1543 0.9029 0.5014; neighbours 3 O at 1.34–1.38 Å
B ×4 at 0.9084 0.3265 0.3915; neighbours 4 O at 1.45–1.48 Å
B ×4 at 0.7275 0.5328 0.4466; neighbours 4 O at 1.45–1.50 Å
O ×4 at 0.7951 0.2139 0.2640; neighbours 2 B at 1.47 Å, 1 Nd at 2.48 Å
O ×4 at 0.5688 0.6511 0.0693; neighbours 1 B at 1.37 Å, 2 Zn at 2.06–2.09 Å, 1 Nd at 2.50 Å
O ×4 at 0.8824 0.4545 0.1165; neighbours 1 B at 1.34 Å, 2 Nd at 2.31–2.40 Å
O ×4 at 0.3162 0.5350 0.1332; neighbours 2 B at 1.36–1.49 Å, 1 Zn at 2.03 Å
O ×4 at 0.3203 0.4148 0.3096; neighbours 2 B at 1.37–1.46 Å, 1 Nd at 2.55 Å
O ×4 at 0.5537 0.6518 0.3694; neighbours 2 B at 1.45 Å, 1 Zn at 2.08 Å
O ×4 at 0.7693 0.4753 0.3535; neighbours 2 B at 1.48 Å, 1 Zn at 2.23 Å, 1 Nd at 2.88 Å
O ×4 at 0.0889 0.3931 0.4156; neighbours 2 B at 1.47–1.49 Å, 2 Nd at 2.59–2.62 Å
O ×4 at 0.6790 0.1272 0.9907; neighbours 2 B at 1.36–1.50 Å, 1 Nd at 2.65 Å
O ×4 at 0.9736 0.2241 0.5139; neighbours 2 B at 1.38–1.45 Å, 1 Nd at 2.47 Å
Volume 153.9 Å³ per formula unit, formation energy -1123 kcal/mol

CsMg6Zn
Space group P1 (No. 1), 8 atoms in the conventional cell
Cell: a = 3.231 Å, b = 7.604 Å, c = 9.586 Å, α = 109.93 °, β = 92.72 °, γ = 101.85 °
Cs ×1 at 0.8059 0.6740 0.8817; neighbours 2 Cs at 3.23 Å, 14 Mg at 3.75–4.57 Å, 2 Zn at 3.99–4.52 Å
Mg ×1 at 0.2322 0.9794 0.2978; neighbours 2 Zn at 2.96–3.16 Å, 8 Mg at 3.02–3.23 Å, 2 Cs at 3.88–4.57 Å
Mg ×1 at 0.1440 0.8039 0.5419; neighbours 2 Zn at 2.94–3.02 Å, 8 Mg at 3.06–3.31 Å, 2 Cs at 3.85–4.31 Å
Mg ×1 at 0.8187 0.2155 0.1388; neighbours 9 Mg at 3.12–3.34 Å, 2 Cs at 4.00–4.53 Å
Mg ×1 at 0.3941 0.4055 0.4761; neighbours 2 Zn at 2.91–2.94 Å, 7 Mg at 3.02–3.34 Å, 2 Cs at 3.75–4.45 Å
Mg ×1 at 0.2928 0.1668 0.8406; neighbours 2 Zn at 2.82–2.99 Å, 5 Mg at 3.12–3.25 Å, 4 Cs at 3.75–4.52 Å
Mg ×1 at 0.5149 0.5998 0.2380; neighbours 9 Mg at 3.08–3.23 Å, 2 Cs at 3.78–4.28 Å
Zn ×1 at 0.7983 0.1558 0.5854; neighbours 8 Mg at 2.82–3.16 Å, 2 Cs at 3.99–4.52 Å
Volume 215.0 Å³ per formula unit, formation energy 22 kcal/mol

GaN
Space group P1 (No. 1), 100 atoms in the conventional cell
Cell: a = 11.086 Å, b = 11.527 Å, c = 12.541 Å, α = 81.77 °, β = 87.12 °, γ = 89.08 °
Ga: neighbours 0 to 4 N at 1.82–2.36 Å, 0 to 4 Ga at 2.42–2.92 Å
N: neighbours 0 to 2 N at 1.10–1.39 Å, 0 to 4 Ga at 1.82–2.36 Å
Volume 31.7 Å³ per formula unit, formation energy 6 kcal/mol